# Relaxed crystal structures (calculated, from a machine-learned potential, ±5 kJ/mol per atom)

### CaMg6Fe
Space group Amm2 (No. 38), 16 atoms in the conventional cell
Cell: a = 5.063 Å, b = 6.328 Å, c = 11.509 Å
Ca ×2 at 0.5000 0.5000 0.3236
Mg ×4 at 0.5000 0.7488 0.0741
Mg ×4 at 0.0000 0.2362 0.4170
Mg ×2 at 0.0000 0.5000 0.1559
Mg ×2 at 0.0000 0.0000 0.1844
Fe ×2 at 0.5000 0.0000 0.3516
Volume 184.4 Å³ per formula unit, formation energy 144 kJ/mol

---

### CaMg6Fe
Space group Amm2 (No. 38), 16 atoms in the conventional cell
Cell: a = 5.016 Å, b = 6.383 Å, c = 11.497 Å
Ca ×2 at 0.0000 0.5000 0.3184
Mg ×4 at 0.0000 0.2586 0.0800
Mg ×2 at 0.0000 0.0000 0.3384
Mg ×4 at 0.5000 0.7582 0.4303
Mg ×2 at 0.5000 0.0000 0.1750
Fe ×2 at 0.5000 0.5000 0.1482
Volume 184.1 Å³ per formula unit, formation energy 141 kJ/mol

---

### Ca7MgMn7FeO24
Space group P1 (No. 1), 40 atoms in the conventional cell
Cell: a = 7.403 Å, b = 7.412 Å, c = 7.421 Å, α = 90.01 °, β = 90.04 °, γ = 90.01 °
Ca ×1 at 0.2721 0.2498 0.2495
Ca ×1 at 0.2500 0.7501 0.2494
Ca ×1 at 0.2277 0.7502 0.7486
Ca ×1 at 0.7748 0.2502 0.2521
Ca ×1 at 0.7498 0.7514 0.2495
Ca ×1 at 0.7515 0.2496 0.7510
Ca ×1 at 0.7246 0.7486 0.7497
Mg ×1 at 0.2506 0.2514 0.7490
Mn ×1 at 0.0027 0.4979 0.9991
Mn ×1 at 0.0029 0.0021 0.5018
Mn ×1 at 0.0028 0.4980 0.5010
Mn ×1 at 0.4969 0.0010 0.9975
Mn ×1 at 0.4970 0.4986 0.9978
Mn ×1 at 0.4972 0.0010 0.5021
Mn ×1 at 0.4973 0.4987 0.5018
Fe ×1 at 0.0021 0.0015 0.9989
O ×1 at 0.2501 0.9684 0.0325
O ×1 at 0.2499 0.5318 0.0342
O ×1 at 0.2508 0.9652 0.4671
O ×1 at 0.2501 0.5347 0.4667
O ×1 at 0.7498 0.0300 0.9687
O ×1 at 0.7494 0.4688 0.9669
O ×1 at 0.7499 0.0337 0.5323
O ×1 at 0.7499 0.4662 0.5330
O ×1 at 0.9698 0.9625 0.2528
O ×1 at 0.9675 0.5391 0.2503
O ×1 at 0.0526 0.0534 0.7476
O ×1 at 0.0519 0.4481 0.7499
O ×1 at 0.5287 0.0476 0.2499
O ×1 at 0.5288 0.4514 0.2500
O ×1 at 0.4717 0.9518 0.7499
O ×1 at 0.4697 0.5473 0.7499
O ×1 at 0.0267 0.2512 0.0471
O ×1 at 0.9722 0.7493 0.9524
O ×1 at 0.0301 0.2509 0.4515
O ×1 at 0.9705 0.7499 0.5492
O ×1 at 0.4489 0.2498 0.9473
O ×1 at 0.5303 0.7496 0.0385
O ×1 at 0.4472 0.2498 0.5512
O ×1 at 0.5335 0.7496 0.4623
Volume 407.2 Å³ per formula unit, formation energy -9473 kJ/mol

---

### NaCaMg3Fe6P9O36
Space group C2/c (No. 15), 224 atoms in the conventional cell
Cell: a = 11.663 Å, b = 12.342 Å, c = 17.930 Å, β = 103.40 °
Na ×4 at 0.0000 0.2477 0.2500
Ca ×4 at 0.7500 0.2500 0.5000
Mg ×8 at 0.8343 0.4871 0.5849
Mg ×4 at 0.0000 0.9648 0.2500
Fe ×8 at 0.0781 0.0980 0.5427
Fe ×8 at 0.0891 0.5931 0.6249
Fe ×8 at 0.2411 0.5989 0.2086
P ×8 at 0.0497 0.3597 0.5409
P ×8 at 0.3340 0.5395 0.5832
P ×8 at 0.1107 0.8615 0.6245
P ×8 at 0.7212 0.3597 0.2076
P ×4 at 0.0000 0.5476 0.2500
O ×8 at 0.7201 0.5827 0.6301
O ×8 at 0.1300 0.4280 0.6057
O ×8 at 0.3666 0.4737 0.6579
O ×8 at 0.9300 0.1201 0.5756
O ×8 at 0.1041 0.2482 0.5394
O ×8 at 0.7283 0.3569 0.6029
O ×8 at 0.9259 0.3573 0.5531
O ×8 at 0.0585 0.7481 0.6292
O ×8 at 0.2270 0.6128 0.5836
O ×8 at 0.0496 0.4167 0.4636
O ×8 at 0.3007 0.4679 0.5108
O ×8 at 0.0278 0.9316 0.5630
O ×8 at 0.3829 0.5845 0.2967
O ×8 at 0.8009 0.4293 0.2722
O ×8 at 0.0296 0.4727 0.3220
O ×8 at 0.1073 0.6178 0.2514
O ×8 at 0.7836 0.2498 0.2064
O ×8 at 0.9004 0.8527 0.2806
Volume 627.7 Å³ per formula unit, formation energy -13537 kJ/mol